# Crystal structures of TaOF3 (calculated, machine-learned potential, ±7 meV/atom)

A) P1, 64.3 Å³ per formula unit, relative energy 0 meV/atom; a = 4.010 Å, b = 4.955 Å, c = 17.686 Å, α = 88.5 °, β = 89.9 °, γ = 66.2 °
   Ta: 1 to 3 O at 1.77–2.23 Å, 3 to 5 F at 1.86–2.12 Å
   O: 2 Ta at 1.77–2.23 Å
   F: 1 to 2 Ta at 1.86–2.12 Å
B) Imm2, 64.3 Å³ per formula unit, relative energy 7 meV/atom; a = 4.028 Å, b = 8.165 Å, c = 3.908 Å
   Ta: 2 O at 1.78–2.13 Å, 4 F at 1.88–2.02 Å
   O: 2 Ta at 1.78–2.13 Å
   F: 1 to 2 Ta at 1.88–2.02 Å

---

# Crystal structures of TaP (±1.3 kJ/mol)

A) I4_1md, 31.1 Å³ per formula unit, relative energy 0.0 kJ/mol
   Ta: 6 P at 2.52 Å, 8 Ta at 3.28–3.31 Å
   P: 6 Ta at 2.52 Å

B) P-6m2, 31.2 Å³ per formula unit, relative energy 0.9 kJ/mol
   Ta: 6 P at 2.52 Å, 8 Ta at 3.30–3.31 Å
   P: 6 Ta at 2.52 Å